# Relaxed crystal structure (calculated, from a machine-learned potential, ±0.7 kcal/mol per atom)

NdTa7O19
Space group P6_322 (No. 182), 54 atoms in the conventional cell
Cell: a = 6.211 Å, c = 19.968 Å
Nd ×2; neighbours 8 O at 2.42–2.66 Å
Ta ×12; neighbours 7 O at 1.90–2.43 Å
Ta ×2; neighbours 6 O at 1.99 Å
O ×4; neighbours 3 Ta at 2.05 Å, 1 Nd at 2.66 Å
O ×4; neighbours 3 Ta at 1.98 Å
O ×12; neighbours 2 Ta at 1.99–2.02 Å, 1 Nd at 2.42 Å
O ×12; neighbours 3 Ta at 1.98–2.43 Å
O ×6; neighbours 2 Ta at 1.90 Å
Volume 333.6 Å³ per formula unit, formation energy -1979 kcal/mol
Same arrangement of atoms: BiTa7O19